Crystal structures (calculated, ±1.2 kcal/mol per atom)

DyPdP
Space group Pnma (No. 62), 12 atoms in the conventional cell
Cell: a = 6.843 Å, b = 3.983 Å, c = 7.696 Å
Dy ×4; neighbours 5 P at 2.82–2.89 Å, 6 Pd at 2.99–3.24 Å, 6 Dy at 3.54–3.98 Å
P ×4; neighbours 4 Pd at 2.53–2.76 Å, 5 Dy at 2.82–2.89 Å
Pd ×4; neighbours 4 P at 2.53–2.76 Å, 6 Dy at 2.99–3.24 Å, 2 Pd at 3.01 Å
Volume 52.4 Å³ per formula unit, formation energy -95 kcal/mol

PrCuPb
Space group P6_3/mmc (No. 194), 6 atoms in the conventional cell
Cell: a = 4.572 Å, c = 7.859 Å
Pr ×2; neighbours 6 Pb at 3.29 Å, 6 Cu at 3.29 Å, 8 Pr at 3.93–4.57 Å
Cu ×2; neighbours 3 Pb at 2.64 Å, 6 Pr at 3.29 Å
Pb ×2; neighbours 3 Cu at 2.64 Å, 6 Pr at 3.29 Å
Volume 71.1 Å³ per formula unit, formation energy -41 kcal/mol
Same arrangement of atoms: EuAgP, DyCuSi, TmCuSi, SmPdP

K2NaMnO4
Space group Fddd (No. 70), 128 atoms in the conventional cell
Cell: a = 10.364 Å, b = 11.275 Å, c = 16.944 Å
K ×16; neighbours 8 O at 2.61–3.06 Å
K ×16; neighbours 8 O at 2.78–3.00 Å
Na ×16; neighbours 6 O at 2.31–2.66 Å
Mn ×16; neighbours 4 O at 1.70 Å
O ×32; neighbours 1 Mn at 1.70 Å, 1 Na at 2.33 Å, 4 K at 2.61–2.97 Å
O ×32; neighbours 1 Mn at 1.70 Å, 2 Na at 2.31–2.66 Å, 4 K at 2.95–3.06 Å
Volume 123.7 Å³ per formula unit, formation energy -341 kcal/mol

CaSi2O5
Space group P-1 (No. 2), 32 atoms in the conventional cell
Cell: a = 6.480 Å, b = 7.221 Å, c = 7.522 Å, α = 69.57 °, β = 81.60 °, γ = 84.77 °
Ca ×2; neighbours 9 O at 2.30–2.99 Å
Ca ×2; neighbours 9 O at 2.29–3.11 Å
Si ×2; neighbours 4 O at 1.59–1.63 Å
Si ×2; neighbours 4 O at 1.61–1.64 Å
Si ×2; neighbours 5 O at 1.67–1.81 Å
Si ×1; neighbours 6 O at 1.75–1.85 Å
Si ×1; neighbours 6 O at 1.73–1.84 Å
O ×2; neighbours 2 Si at 1.61–1.84 Å, 1 Ca at 2.45 Å
O ×2; neighbours 2 Si at 1.63–1.79 Å, 2 Ca at 2.35–2.40 Å
O ×2; neighbours 2 Si at 1.67–1.73 Å, 1 Ca at 2.34 Å
O ×2; neighbours 2 Si at 1.63–1.79 Å, 2 Ca at 2.56–2.89 Å
O ×2; neighbours 2 Si at 1.64–1.69 Å, 2 Ca at 2.48–2.99 Å
O ×2; neighbours 2 Si at 1.68–1.75 Å, 1 Ca at 2.29 Å
O ×2; neighbours 2 Si at 1.63–1.81 Å, 2 Ca at 2.45 Å
O ×2; neighbours 2 Si at 1.63–1.77 Å, 2 Ca at 2.43–2.49 Å
O ×2; neighbours 2 Si at 1.63–1.85 Å, 2 Ca at 2.45–2.54 Å
O ×2; neighbours 1 Si at 1.59 Å, 3 Ca at 2.30–3.11 Å
Volume 81.5 Å³ per formula unit, formation energy -603 kcal/mol